## Lowest-energy products of mixtures of solids, 0 K (computed, machine-learned potential)

6 HBr + 2 Al = 3 H2 + 2 AlBr3   -158 ± 17 kcal/mol
SrI2 + Tc: no products of lower energy found
ReO2 + Ti = Re + TiO2   -120 ± 1.8 kcal/mol
NiSe + OsSe2: no products of lower energy found
3 CuS + 2 Rh = 3 Cu + Rh2S3   -28 ± 6 kcal/mol
3 EuO + 4 Ga = EuGa4 + Eu2O3   -30 ± 5 kcal/mol
Ce2Se3 + ZnSe: no products of lower energy found
PtS2 + Tb2S3: no products of lower energy found

---

2 HBr + Hg -> H2 + HgBr2   -51 ± 30 kJ/mol
CrTe3 + 3 Mg -> Cr + 3 MgTe   -534 ± 30 kJ/mol